# Crystal structure (computed, machine-learned potential, ±1.2 kcal/mol per atom)

NbFeSi2
Space group Pbam (No. 55), 48 atoms in the conventional cell
Cell: a = 8.666 Å, b = 9.640 Å, c = 7.535 Å
Nb ×8 at 0.8284 0.4511 0.7429; neighbours 8 Si at 2.62–2.77 Å, 4 Fe at 2.87–2.95 Å, 5 Nb at 3.12–3.87 Å
Nb ×4 at 0.8327 0.1810 0.5000; neighbours 7 Si at 2.60–2.78 Å, 6 Fe at 2.90–3.00 Å, 4 Nb at 3.18 Å
Fe ×8 at 0.5888 0.2457 0.7503; neighbours 6 Si at 2.27–2.41 Å, 1 Fe at 2.57 Å, 5 Nb at 2.87–3.00 Å
Fe ×4 at 0.5000 0.5000 0.7464; neighbours 6 Si at 2.36 Å, 2 Fe at 2.57 Å, 4 Nb at 2.88–2.93 Å
Si ×8 at 0.8371 0.1806 0.8461; neighbours 1 Si at 2.32 Å, 3 Fe at 2.35–2.41 Å, 3 Nb at 2.61–2.75 Å
Si ×4 at 0.5426 0.1205 0.0000; neighbours 2 Fe at 2.27 Å, 1 Si at 2.44 Å, 4 Nb at 2.77 Å
Si ×4 at 0.5404 0.1183 0.5000; neighbours 2 Fe at 2.29 Å, 1 Si at 2.39 Å, 6 Nb at 2.60–2.69 Å
Si ×4 at 0.6184 0.3991 0.0000; neighbours 4 Fe at 2.38–2.41 Å, 2 Nb at 2.71 Å
Si ×4 at 0.6220 0.3952 0.5000; neighbours 4 Fe at 2.36–2.39 Å, 5 Nb at 2.61–2.78 Å
Volume 52.5 Å³ per formula unit, formation energy -51 kcal/mol

* * *

# Crystal structures

### LiH3B3SeO9
Space group Pbcn (No. 60), 136 atoms in the conventional cell
Cell: a = 11.287 Å, b = 8.716 Å, c = 14.218 Å
Li ×4 at 0.5000 0.1747 0.7500; neighbours 4 O at 1.96–1.98 Å
Li ×4 at 0.5000 0.4900 0.7500; neighbours 4 O at 1.95–2.03 Å
B ×8 at 0.6469 0.0607 0.9183; neighbours 3 O at 1.36–1.38 Å
B ×8 at 0.6440 0.5393 0.9243; neighbours 3 O at 1.36–1.38 Å
B ×8 at 0.7376 0.0825 0.5486; neighbours 4 O at 1.44–1.51 Å
H ×8 at 0.4803 0.0958 0.9210; neighbours 1 O at 0.97 Å
H ×8 at 0.5299 0.5556 0.5781; neighbours 1 O at 0.98 Å
H ×8 at 0.6642 0.2336 0.3204; neighbours 1 O at 0.98 Å
Se ×8 at 0.7512 0.3293 0.6792; neighbours 4 O at 1.63–1.88 Å
O ×8 at 0.5386 0.5717 0.8804; neighbours 1 H at 0.98 Å, 1 B at 1.37 Å, 1 Li at 2.03 Å
O ×8 at 0.5467 0.1224 0.8803; neighbours 1 H at 0.97 Å, 1 B at 1.36 Å, 1 Li at 1.98 Å
O ×8 at 0.6195 0.3329 0.7265; neighbours 1 Se at 1.63 Å, 2 Li at 1.95 Å
O ×8 at 0.6374 0.9666 0.9941; neighbours 2 B at 1.36–1.44 Å
O ×8 at 0.6495 0.5454 0.5043; neighbours 2 B at 1.36–1.46 Å
O ×8 at 0.6479 0.8577 0.7825; neighbours 1 H at 0.98 Å, 1 Se at 1.88 Å
O ×8 at 0.7293 0.0158 0.6463; neighbours 1 B at 1.51 Å, 1 Se at 1.71 Å
O ×8 at 0.7252 0.2499 0.5620; neighbours 1 B at 1.48 Å, 1 Se at 1.83 Å
O ×8 at 0.7435 0.4022 0.3812; neighbours 2 B at 1.38 Å
Volume 174.8 Å³ per formula unit, formation energy -703 kcal/mol

### LiLaNdSbO6
Space group P-1 (No. 2), 20 atoms in the conventional cell
Cell: a = 5.537 Å, b = 5.738 Å, c = 7.849 Å, α = 89.91 °, β = 89.52 °, γ = 89.67 °
Li ×1 at 0.0000 0.5000 0.0000; neighbours 6 O at 2.11–2.18 Å
Li ×1 at 0.5000 0.0000 0.5000; neighbours 6 O at 2.10–2.17 Å
La ×2 at 0.9875 0.0547 0.2490; neighbours 10 O at 2.40–3.38 Å, 1 Sb at 3.23 Å
Nd ×2 at 0.5134 0.5572 0.2510; neighbours 9 O at 2.34–3.28 Å, 1 Sb at 3.21 Å
Sb ×1 at 0.0000 0.5000 0.5000; neighbours 6 O at 1.97 Å, 2 La at 3.23 Å
Sb ×1 at 0.5000 0.0000 0.0000; neighbours 6 O at 1.97–1.99 Å, 2 Nd at 3.21 Å
O ×2 at 0.0996 0.4754 0.2586; neighbours 1 Sb at 1.97 Å, 1 Li at 2.11 Å, 2 Nd at 2.34–3.28 Å, 2 La at 2.50–3.38 Å
O ×2 at 0.2110 0.1920 0.9564; neighbours 1 Sb at 1.97 Å, 1 Li at 2.14 Å, 2 La at 2.42–2.72 Å, 1 Nd at 2.65 Å
O ×2 at 0.1910 0.2162 0.5502; neighbours 1 Sb at 1.98 Å, 1 Li at 2.14 Å, 2 La at 2.42–2.79 Å, 1 Nd at 2.62 Å
O ×2 at 0.3164 0.7126 0.9472; neighbours 1 Sb at 1.99 Å, 1 Li at 2.18 Å, 2 Nd at 2.38–2.77 Å, 1 La at 2.65 Å
O ×2 at 0.2888 0.6884 0.5493; neighbours 1 Sb at 1.98 Å, 1 Li at 2.17 Å, 2 Nd at 2.38–2.75 Å, 1 La at 2.64 Å
O ×2 at 0.4117 0.9627 0.2422; neighbours 1 Sb at 1.97 Å, 1 Li at 2.10 Å, 1 Nd at 2.39 Å, 2 La at 2.40–3.24 Å
Volume 124.7 Å³ per formula unit, formation energy -676 kcal/mol